Relaxed crystal structures (computed, ±0.05 eV per atom)

DyHg
Space group Pm-3m (No. 221), 2 atoms in the conventional cell
Cell: a = 3.655 Å
Dy ×1 at 0.0000 0.0000 0.0000
Hg ×1 at 0.5000 0.5000 0.5000
Volume 48.8 Å³ per formula unit, formation energy -1.31 eV per formula unit

DyLuHg2
Space group Fm-3m (No. 225), 16 atoms in the conventional cell
Cell: a = 7.251 Å
Dy ×4 at 0.0000 0.0000 0.5000
Lu ×4 at 0.0000 0.0000 0.0000
Hg ×8 at 0.7500 0.7500 0.2500
Volume 95.3 Å³ per formula unit, formation energy -2.53 eV per formula unit

TbDyHg2
Space group Fm-3m (No. 225), 16 atoms in the conventional cell
Cell: a = 7.328 Å
Tb ×4 at 0.0000 0.5000 0.0000
Dy ×4 at 0.0000 0.0000 0.0000
Hg ×8 at 0.7500 0.2500 0.2500
Volume 98.4 Å³ per formula unit, formation energy -2.61 eV per formula unit

Dy2HgTl
Space group Fm-3m (No. 225), 16 atoms in the conventional cell
Cell: a = 7.407 Å
Dy ×8 at 0.7500 0.7500 0.2500
Tl ×4 at 0.0000 0.5000 0.0000
Hg ×4 at 0.0000 0.0000 0.0000
Volume 101.6 Å³ per formula unit, formation energy -2.35 eV per formula unit

DyYHg2
Space group Fm-3m (No. 225), 16 atoms in the conventional cell
Cell: a = 7.325 Å
Dy ×4 at 0.0000 0.0000 0.0000
Y ×4 at 0.5000 0.5000 0.5000
Hg ×8 at 0.2500 0.7500 0.2500
Volume 98.3 Å³ per formula unit, formation energy -2.63 eV per formula unit

YbDyHg2
Space group Fm-3m (No. 225), 16 atoms in the conventional cell
Cell: a = 7.350 Å
Yb ×4 at 0.5000 0.0000 0.0000
Dy ×4 at 0.0000 0.0000 0.0000
Hg ×8 at 0.7500 0.7500 0.7500
Volume 99.3 Å³ per formula unit, formation energy -2.60 eV per formula unit

Dy3Ho
Space group Pm-3m (No. 221), 4 atoms in the conventional cell
Cell: a = 4.944 Å
Dy ×3 at 0.0000 0.5000 0.0000
Ho ×1 at 0.5000 0.5000 0.5000
Volume 120.9 Å³ per formula unit, formation energy 0.09 eV per formula unit

DyHo
Space group P-6m2 (No. 187), 2 atoms in the conventional cell
Cell: a = 3.535 Å, c = 5.623 Å
Dy ×1 at 0.6667 0.3333 0.5000
Ho ×1 at 0.3333 0.6667 0.0000
Volume 60.9 Å³ per formula unit, formation energy 0.00 eV per formula unit

DyHo3
Space group P6_3/mmc (No. 194), 8 atoms in the conventional cell
Cell: a = 7.069 Å, c = 5.612 Å
Dy ×2 at 0.3333 0.6667 0.7500; neighbours 12 Ho at 3.47–3.53 Å
Ho ×6 at 0.1664 0.3328 0.2500; neighbours 8 Ho at 3.47–3.54 Å, 4 Dy at 3.47–3.53 Å
Volume 121.4 Å³ per formula unit, formation energy 0.00 eV per formula unit

DyHo3
Space group Pm-3m (No. 221), 4 atoms in the conventional cell
Cell: a = 4.937 Å
Dy ×1 at 0.0000 0.0000 0.0000; neighbours 12 Ho at 3.49 Å
Ho ×3 at 0.0000 0.5000 0.5000; neighbours 8 Ho at 3.49 Å, 4 Dy at 3.49 Å
Volume 120.4 Å³ per formula unit, formation energy 0.10 eV per formula unit

DyHoIn2
Space group Fm-3m (No. 225), 16 atoms in the conventional cell
Cell: a = 7.413 Å
Dy ×4 at 0.5000 0.0000 0.5000; neighbours 8 In at 3.21 Å, 6 Ho at 3.71 Å
Ho ×4 at 0.0000 0.0000 0.5000; neighbours 8 In at 3.21 Å, 6 Dy at 3.71 Å
In ×8 at 0.7500 0.2500 0.2500; neighbours 4 Ho at 3.21 Å, 4 Dy at 3.21 Å
Volume 101.9 Å³ per formula unit, formation energy -2.37 eV per formula unit

DyHoMn4
Space group F-43m (No. 216), 24 atoms in the conventional cell
Cell: a = 7.596 Å
Dy ×4 at 0.7500 0.7500 0.7500; neighbours 12 Mn at 3.15 Å, 4 Ho at 3.29 Å
Ho ×4 at 0.0000 0.0000 0.5000; neighbours 12 Mn at 3.15 Å, 4 Dy at 3.29 Å
Mn ×16 at 0.8751 0.8751 0.1249; neighbours 6 Mn at 2.68 Å, 3 Dy at 3.15 Å, 3 Ho at 3.15 Å
Volume 109.6 Å³ per formula unit, formation energy -0.14 eV per formula unit

DyHoO3
Space group P6_3cm (No. 185), 30 atoms in the conventional cell
Cell: a = 6.377 Å, c = 12.575 Å
Dy ×4 at 0.6667 0.3333 0.7313; neighbours 7 O at 2.34–2.58 Å
Dy ×2 at 0.0000 0.0000 0.7649; neighbours 7 O at 2.28–2.46 Å
Ho ×6 at 0.6669 0.6669 0.9963; neighbours 5 O at 2.16–2.20 Å
O ×6 at 0.6954 0.6954 0.1706; neighbours 1 Ho at 2.20 Å, 3 Dy at 2.28–2.35 Å
O ×6 at 0.6348 0.6348 0.8235; neighbours 1 Ho at 2.18 Å, 3 Dy at 2.34–2.44 Å
O ×4 at 0.6667 0.3333 0.5261; neighbours 3 Ho at 2.16 Å, 1 Dy at 2.58 Å
O ×2 at 0.0000 0.0000 0.9604; neighbours 3 Ho at 2.17 Å, 1 Dy at 2.46 Å
Volume 73.8 Å³ per formula unit, formation energy -19.05 eV per formula unit

DyHoRu2
Space group Fm-3m (No. 225), 16 atoms in the conventional cell
Cell: a = 6.714 Å
Dy ×4 at 0.5000 0.5000 0.5000; neighbours 8 Ru at 2.91 Å, 6 Ho at 3.36 Å, 12 Dy at 4.75 Å
Ho ×4 at 0.0000 0.5000 0.5000; neighbours 8 Ru at 2.91 Å, 6 Dy at 3.36 Å, 12 Ho at 4.75 Å
Ru ×8 at 0.7500 0.7500 0.2500; neighbours 4 Ho at 2.91 Å, 4 Dy at 2.91 Å, 6 Ru at 3.36 Å
Volume 75.7 Å³ per formula unit, formation energy -1.31 eV per formula unit